# Relaxed crystal structures (computed, machine-learned potential, ±0.7 kcal/mol per atom)

TlCu2O2
Space group Imma (No. 74), 20 atoms in the conventional cell
Cell: a = 5.518 Å, b = 6.030 Å, c = 8.886 Å
Tl ×4 at 0.5000 0.2500 0.8929; neighbours 2 O at 2.38 Å
Cu ×4 at 0.7500 0.7500 0.7500; neighbours 4 O at 1.95 Å
Cu ×4 at 0.5000 0.0000 0.5000; neighbours 2 O at 1.83 Å
O ×8 at 0.0000 0.9679 0.7950; neighbours 3 Cu at 1.83–1.95 Å, 1 Tl at 2.38 Å
Volume 73.9 Å³ per formula unit, formation energy -79 kcal/mol

AgCrHfS4
Space group Imma (No. 74), 28 atoms in the conventional cell
Cell: a = 7.311 Å, b = 7.454 Å, c = 10.318 Å
Hf ×4 at 0.0000 0.5000 0.5000; neighbours 6 S at 2.53 Å
Cr ×4 at 0.2500 0.7500 0.2500; neighbours 6 S at 2.43–2.44 Å
Ag ×4 at 0.5000 0.7500 0.6389; neighbours 4 S at 2.45–2.49 Å
S ×8 at 0.7639 0.7500 0.4867; neighbours 1 Cr at 2.44 Å, 1 Ag at 2.49 Å, 2 Hf at 2.54 Å
S ×8 at 0.5000 0.9643 0.2443; neighbours 2 Cr at 2.43 Å, 1 Ag at 2.45 Å, 1 Hf at 2.53 Å
Volume 140.6 Å³ per formula unit, formation energy -183 kcal/mol

---

# Relaxed crystal structure (±3 kJ/mol per atom)

### SeO2
Space group Pbam (No. 55), 24 atoms in the conventional cell
Cell: a = 8.265 Å, b = 8.307 Å, c = 5.038 Å
Se ×4 at 0.2911 0.3652 0.5000; neighbours 3 O at 1.62–1.79 Å
Se ×4 at 0.3652 0.7082 0.0000; neighbours 3 O at 1.62–1.79 Å
O ×4 at 0.5581 0.6721 0.0000; neighbours 1 Se at 1.62 Å
O ×4 at 0.1741 0.0574 0.5000; neighbours 1 Se at 1.62 Å
O ×8 at 0.3630 0.8613 0.7499; neighbours 2 Se at 1.79 Å
Volume 43.2 Å³ per formula unit, formation energy -230 kJ/mol